Relaxed crystal structure (calculated, machine-learned potential, ±3 kJ/mol per atom)

V2O5
Space group P1 (No. 1), 105 atoms in the conventional cell
Cell: a = 10.853 Å, b = 11.487 Å, c = 12.144 Å, α = 91.11 °, β = 90.68 °, γ = 94.38 °
V: neighbours 4 to 6 O at 1.56–2.74 Å, 0 to 2 V at 2.73–2.86 Å
O: neighbours 1 to 3 V at 1.56–2.74 Å, 0 to 1 O at 1.40–1.48 Å
Volume 100.6 Å³ per formula unit, formation energy -1449 kJ/mol

* * *

V2O5
Space group P1 (No. 1), 105 atoms in the conventional cell
Cell: a = 11.036 Å, b = 11.968 Å, c = 12.032 Å, α = 93.88 °, β = 90.53 °, γ = 94.79 °
V: neighbours 4 to 6 O at 1.57–2.72 Å, 0 to 1 V at 2.73 Å
O: neighbours 1 to 4 V at 1.57–2.72 Å
Volume 105.3 Å³ per formula unit, formation energy -1503 kJ/mol